Relaxed crystal structures (computed, ±1.2 kcal/mol per atom)

Mg15Ga
Space group P-6m2 (No. 187), 16 atoms in the conventional cell
Cell: a = 6.314 Å, c = 10.272 Å
Mg ×1 at 0.0000 0.0000 0.5000; neighbours 12 Mg at 3.16–3.18 Å
Mg ×3 at 0.4984 0.9968 0.0000; neighbours 10 Mg at 3.12–3.19 Å, 2 Ga at 3.16 Å
Mg ×3 at 0.5009 0.0018 0.5000; neighbours 12 Mg at 3.14–3.19 Å
Mg ×6 at 0.3308 0.1654 0.2452; neighbours 1 Ga at 3.10 Å, 11 Mg at 3.12–3.19 Å
Mg ×2 at 0.3333 0.6667 0.2510; neighbours 12 Mg at 3.15 Å
Ga ×1 at 0.0000 0.0000 0.0000; neighbours 12 Mg at 3.10–3.16 Å
Volume 354.6 Å³ per formula unit, formation energy -4 kcal/mol

VReO4
Space group Immm (No. 71), 24 atoms in the conventional cell
Cell: a = 5.587 Å, b = 6.552 Å, c = 6.757 Å
V ×2 at 0.0000 0.5000 0.0000; neighbours 6 O at 1.87–1.98 Å, 2 V at 2.79 Å
V ×2 at 0.0000 0.0000 0.5000; neighbours 6 O at 1.89–2.08 Å, 2 V at 2.79 Å
Re ×4 at 0.7252 0.0000 0.0000; neighbours 6 O at 1.93–2.01 Å, 1 Re at 2.52 Å
O ×4 at 0.5000 0.5000 0.6915; neighbours 2 Re at 2.01 Å, 1 V at 2.08 Å
O ×4 at 0.0000 0.5000 0.7226; neighbours 1 V at 1.87 Å, 2 Re at 1.96 Å
O ×8 at 0.2384 0.7951 0.5000; neighbours 2 V at 1.89–1.98 Å, 1 Re at 1.93 Å
Volume 61.8 Å³ per formula unit, formation energy -279 kcal/mol

VOF3
Space group Cmc2_1 (No. 36), 40 atoms in the conventional cell
Cell: a = 7.797 Å, b = 5.696 Å, c = 11.338 Å
V ×4 at 0.0000 0.4447 0.9665; neighbours 1 O at 1.59 Å, 4 F at 1.73–2.06 Å
V ×4 at 0.0000 0.0020 0.2224; neighbours 2 O at 1.57–2.19 Å, 4 F at 1.74–2.45 Å
O ×4 at 0.0000 0.2291 0.8773; neighbours 2 V at 1.59–2.19 Å
O ×4 at 0.0000 0.2148 0.6375; neighbours 1 V at 1.57 Å
F ×4 at 0.0000 0.3102 0.3728; neighbours 2 V at 1.75–2.45 Å
F ×8 at 0.2898 0.9830 0.0125; neighbours 1 V at 1.73 Å
F ×8 at 0.2129 0.0312 0.2653; neighbours 1 V at 1.74 Å
F ×4 at 0.0000 0.2454 0.1185; neighbours 2 V at 1.82–2.06 Å
Volume 62.9 Å³ per formula unit, formation energy -303 kcal/mol

Ca3LaCr2Ti2O12
Space group P1 (No. 1), 20 atoms in the conventional cell
Cell: a = 5.387 Å, b = 5.415 Å, c = 7.595 Å, α = 89.96 °, β = 89.91 °, γ = 89.58 °
Ca ×1 at 0.5088 0.4662 0.7521; neighbours 11 O at 2.38–3.13 Å
Ca ×1 at 0.9941 0.9627 0.7524; neighbours 10 O at 2.36–3.08 Å
Ca ×1 at 0.4935 0.5327 0.2461; neighbours 11 O at 2.34–3.15 Å
La ×1 at 0.0055 0.0260 0.2480; neighbours 12 O at 2.40–3.18 Å
Ti ×1 at 0.0102 0.4931 0.5067; neighbours 6 O at 1.86–2.06 Å
Ti ×1 at 0.4998 0.0009 0.9917; neighbours 6 O at 1.91–2.03 Å
Cr ×1 at 0.9991 0.5009 0.9987; neighbours 6 O at 1.95–1.97 Å
Cr ×1 at 0.5057 0.9930 0.5041; neighbours 6 O at 1.83–1.98 Å
O ×1 at 0.2878 0.2809 0.4584; neighbours 1 Ti at 1.91 Å, 1 Cr at 1.98 Å, 2 Ca at 2.39–2.73 Å, 1 La at 2.61 Å
O ×1 at 0.2173 0.7864 0.0271; neighbours 1 Ti at 1.94 Å, 1 Cr at 1.96 Å, 1 La at 2.40 Å, 3 Ca at 2.59–3.13 Å
O ×1 at 0.7124 0.7212 0.9610; neighbours 1 Ti at 1.91 Å, 1 Cr at 1.97 Å, 3 Ca at 2.38–2.67 Å, 1 La at 3.17 Å
O ×1 at 0.7899 0.2126 0.5351; neighbours 1 Ti at 1.95 Å, 1 Cr at 1.96 Å, 2 Ca at 2.40–2.62 Å, 1 La at 2.66 Å
O ×1 at 0.7091 0.7260 0.5401; neighbours 1 Cr at 1.83 Å, 1 Ti at 2.06 Å, 3 Ca at 2.40–2.73 Å, 1 La at 3.18 Å
O ×1 at 0.7841 0.2116 0.9674; neighbours 1 Ti at 1.92 Å, 1 Cr at 1.97 Å, 3 Ca at 2.40–3.15 Å, 1 La at 2.64 Å
O ×1 at 0.2849 0.2816 0.0413; neighbours 1 Ti at 1.94 Å, 1 Cr at 1.96 Å, 2 Ca at 2.36–2.70 Å, 1 La at 2.58 Å
O ×1 at 0.2174 0.7829 0.4695; neighbours 1 Cr at 1.95 Å, 1 Ti at 1.95 Å, 1 La at 2.42 Å, 2 Ca at 2.63–2.64 Å
O ×1 at 0.4265 0.0277 0.7432; neighbours 1 Cr at 1.87 Å, 1 Ti at 1.93 Å, 4 Ca at 2.36–3.08 Å
O ×1 at 0.0698 0.5100 0.7475; neighbours 1 Ti at 1.86 Å, 1 Cr at 1.95 Å, 4 Ca at 2.38–3.03 Å
O ×1 at 0.5566 0.9826 0.2559; neighbours 1 Cr at 1.91 Å, 1 Ti at 2.03 Å, 2 La at 2.43–2.98 Å, 2 Ca at 2.46–3.00 Å
O ×1 at 0.9275 0.5009 0.2538; neighbours 1 Ti at 1.97 Å, 1 Cr at 1.97 Å, 2 Ca at 2.34–3.06 Å, 2 La at 2.60–2.88 Å
Volume 221.6 Å³ per formula unit, formation energy -1465 kcal/mol

Pb6AlB2O7F7
Space group Cmc2_1 (No. 36), 92 atoms in the conventional cell
Cell: a = 11.637 Å, b = 18.186 Å, c = 6.272 Å
Al ×4 at 0.0000 0.2453 0.0273; neighbours 5 F at 1.81 Å, 1 O at 1.90 Å
B ×8 at 0.2573 0.9968 0.7352; neighbours 3 O at 1.37–1.38 Å
Pb ×4 at 0.0000 0.5529 0.5069; neighbours 4 O at 2.45–2.59 Å, 3 F at 2.49–2.73 Å
Pb ×4 at 0.0000 0.9328 0.5226; neighbours 3 O at 2.31–2.46 Å, 4 F at 2.70–2.87 Å
Pb ×8 at 0.3255 0.8583 0.4989; neighbours 3 O at 2.22–2.92 Å, 4 F at 2.34–2.95 Å
Pb ×8 at 0.8463 0.1537 0.4737; neighbours 2 F at 2.28–2.72 Å, 3 O at 2.29–2.54 Å
O ×8 at 0.2403 0.9291 0.2568; neighbours 1 B at 1.37 Å, 2 Pb at 2.22–2.54 Å
O ×8 at 0.3649 0.9695 0.6845; neighbours 1 B at 1.38 Å, 3 Pb at 2.38–2.59 Å
O ×8 at 0.8317 0.0529 0.2553; neighbours 1 B at 1.38 Å, 3 Pb at 2.29–2.92 Å
O ×4 at 0.0000 0.1700 0.2385; neighbours 1 Al at 1.90 Å, 3 Pb at 2.31–2.34 Å
F ×8 at 0.8884 0.2966 0.1635; neighbours 1 Al at 1.81 Å, 1 Pb at 2.49 Å
F ×8 at 0.8902 0.1928 0.8851; neighbours 1 Al at 1.83 Å, 3 Pb at 2.72–2.77 Å
F ×4 at 0.0000 0.4094 0.3889; neighbours 4 Pb at 2.34–2.71 Å
F ×4 at 0.0000 0.0887 0.5967; neighbours 4 Pb at 2.28–2.87 Å
F ×4 at 0.0000 0.3128 0.8128; neighbours 1 Al at 1.82 Å, 3 Pb at 2.73–2.95 Å
Volume 331.8 Å³ per formula unit, formation energy -1211 kcal/mol

Ag4MgCu4O6
Space group C2 (No. 5), 30 atoms in the conventional cell
Cell: a = 7.989 Å, b = 9.547 Å, c = 6.437 Å, β = 122.18 °
Mg ×2 at 0.0000 0.5133 0.5000; neighbours 3 O at 1.91–1.99 Å
Cu ×4 at 0.2421 0.7463 0.2763; neighbours 4 O at 1.89–2.00 Å
Cu ×4 at 0.6423 0.0254 0.9751; neighbours 2 O at 1.78–1.82 Å, 1 Cu at 2.46 Å
Ag ×4 at 0.9650 0.0083 0.7398; neighbours 2 O at 2.10–2.17 Å
Ag ×4 at 0.7540 0.7681 0.2255; neighbours 2 O at 2.11–2.13 Å
O ×2 at 0.5000 0.8133 0.5000; neighbours 2 Cu at 1.89 Å, 1 Mg at 1.91 Å
O ×2 at 0.0000 0.6655 0.0000; neighbours 4 Cu at 1.82–1.96 Å
O ×4 at 0.7898 0.6259 0.4979; neighbours 1 Cu at 1.97 Å, 1 Mg at 1.99 Å, 2 Ag at 2.10 Å
O ×4 at 0.7088 0.3872 0.0272; neighbours 2 Cu at 1.78–2.00 Å, 2 Ag at 2.13–2.17 Å
Volume 207.8 Å³ per formula unit, formation energy -215 kcal/mol

---

Relaxed crystal structure (±0.7 kcal/mol per atom)

### CsS
Space group Pm-3m (No. 221), 2 atoms in the conventional cell
Cell: a = 4.109 Å
Cs ×1 at 0.5000 0.5000 0.5000
S ×1 at 0.0000 0.0000 0.0000
Volume 69.4 Å³ per formula unit, formation energy -26 kcal/mol
Same arrangement of atoms: ZrN, HoN, AgBr, ZnN